## Crystal structures (calculated, from a machine-learned potential, ±0.03 eV/atom)

Tl2Ba2Mg3Sn4O12
Space group Pm (No. 6), 23 atoms in the conventional cell
Cell: a = 3.730 Å, b = 3.965 Å, c = 26.032 Å, β = 91.75 °
Ba ×1 at 0.9932 0.0000 0.6547
Ba ×1 at 0.1488 0.5000 0.3805
Mg ×1 at 0.0438 0.5000 0.8518
Mg ×1 at 0.1079 0.5000 0.2000
Mg ×1 at 0.5764 0.0000 0.0255
Tl ×1 at 0.3782 0.5000 0.5510
Tl ×1 at 0.9288 0.0000 0.4796
Sn ×1 at 0.5571 0.0000 0.9146
Sn ×1 at 0.6207 0.0000 0.2613
Sn ×1 at 0.5200 0.5000 0.7449
Sn ×1 at 0.0898 0.5000 0.0892
O ×1 at 0.6150 0.5000 0.2338
O ×1 at 0.5499 0.5000 0.8802
O ×1 at 0.7157 0.0000 0.5617
O ×1 at 0.5814 0.5000 0.0504
O ×1 at 0.6409 0.5000 0.4444
O ×1 at 0.0280 0.5000 0.7763
O ×1 at 0.5257 0.0000 0.7385
O ×1 at 0.6358 0.0000 0.3351
O ×1 at 0.1131 0.0000 0.2256
O ×1 at 0.0490 0.0000 0.8768
O ×1 at 0.0830 0.0000 0.0566
O ×1 at 0.4976 0.5000 0.6676
Volume 384.9 Å³ per formula unit, formation energy -1.968 eV/atom

---

Tl2Ba2Mg2Sn3O10
Space group P1 (No. 1), 19 atoms in the conventional cell
Cell: a = 3.584 Å, b = 3.882 Å, c = 23.488 Å, α = 89.46 °, β = 86.42 °, γ = 89.93 °
Ba ×1 at 0.8191 0.3114 0.3052
Ba ×1 at 0.1299 0.7842 0.6841
Mg ×1 at 0.0445 0.7859 0.8927
Mg ×1 at 0.9604 0.3218 0.1019
Tl ×1 at 0.2513 0.8035 0.4403
Tl ×1 at 0.6948 0.2939 0.5488
Sn ×1 at 0.5759 0.2770 0.8158
Sn ×1 at 0.4616 0.8180 0.1830
Sn ×1 at 0.5109 0.2995 0.9788
O ×1 at 0.0606 0.2741 0.8532
O ×1 at 0.6093 0.2804 0.7339
O ×1 at 0.5643 0.7741 0.8441
O ×1 at 0.6581 0.7921 0.6135
O ×1 at 0.4785 0.3052 0.0625
O ×1 at 0.5744 0.3180 0.1771
O ×1 at 0.3320 0.8137 0.2649
O ×1 at 0.9965 0.8184 0.1384
O ×1 at 0.2916 0.3072 0.3824
O ×1 at 0.0138 0.6114 0.9704
Volume 326.1 Å³ per formula unit, formation energy -1.991 eV/atom

---

BaSrMg14O16
Space group Pm (No. 6), 32 atoms in the conventional cell
Cell: a = 8.256 Å, b = 4.079 Å, c = 10.987 Å, β = 96.20 °
Ba ×1 at 0.5886 0.0000 0.0495
Sr ×1 at 0.0364 0.0000 0.0575
Mg ×1 at 0.9896 0.0000 0.5057
Mg ×1 at 0.4907 0.0000 0.5217
Mg ×1 at 0.7885 0.5000 0.9095
Mg ×1 at 0.3146 0.5000 0.9010
Mg ×1 at 0.7400 0.5000 0.5133
Mg ×1 at 0.2368 0.5000 0.5086
Mg ×1 at 0.0136 0.5000 0.6902
Mg ×1 at 0.5227 0.5000 0.7202
Mg ×1 at 0.9469 0.5000 0.2757
Mg ×1 at 0.4616 0.5000 0.3224
Mg ×1 at 0.7741 0.0000 0.7210
Mg ×1 at 0.2650 0.0000 0.7192
Mg ×1 at 0.7154 0.0000 0.3303
Mg ×1 at 0.2156 0.0000 0.3253
O ×1 at 0.0189 0.0000 0.6932
O ×1 at 0.5127 0.0000 0.7029
O ×1 at 0.9612 0.0000 0.3028
O ×1 at 0.4620 0.0000 0.3027
O ×1 at 0.7732 0.5000 0.7136
O ×1 at 0.2631 0.5000 0.7208
O ×1 at 0.7045 0.5000 0.3125
O ×1 at 0.2126 0.5000 0.3042
O ×1 at 0.8985 0.5000 0.0857
O ×1 at 0.5477 0.5000 0.9172
O ×1 at 0.9893 0.5000 0.5062
O ×1 at 0.4870 0.5000 0.5105
O ×1 at 0.8165 0.0000 0.9029
O ×1 at 0.2736 0.0000 0.9344
O ×1 at 0.7383 0.0000 0.5113
O ×1 at 0.2405 0.0000 0.5081
Volume 367.8 Å³ per formula unit, formation energy -2.927 eV/atom

---

BaSrMg6O8
Space group P4mm (No. 99), 16 atoms in the conventional cell
Cell: a = 4.404 Å, c = 10.148 Å
Ba ×1 at 0.5000 0.5000 0.0274
Sr ×1 at 0.0000 0.0000 0.9733
Mg ×1 at 0.0000 0.0000 0.5237
Mg ×1 at 0.5000 0.5000 0.5189
Mg ×2 at 0.5000 0.0000 0.7282
Mg ×2 at 0.5000 0.0000 0.3160
O ×1 at 0.0000 0.0000 0.7154
O ×1 at 0.0000 0.0000 0.2792
O ×1 at 0.5000 0.5000 0.7100
O ×1 at 0.5000 0.5000 0.3004
O ×2 at 0.5000 0.0000 0.9250
O ×2 at 0.5000 0.0000 0.5067
Volume 196.8 Å³ per formula unit, formation energy -2.769 eV/atom

---

## Crystal structures (±0.7 kcal/mol per atom)

BaSrMg6O8
Space group P1 (No. 1), 16 atoms in the conventional cell
Cell: a = 4.114 Å, b = 4.114 Å, c = 13.063 Å, α = 91.38 °, β = 92.17 °, γ = 90.03 °
Ba ×1 at 0.0455 0.0278 0.5517; neighbours 5 O at 2.49–2.73 Å
Sr ×1 at 0.9938 0.9972 0.0474; neighbours 5 O at 2.37–2.51 Å
Mg ×1 at 0.4812 0.4892 0.9446; neighbours 5 O at 2.02–2.06 Å
Mg ×1 at 0.5322 0.5193 0.4274; neighbours 5 O at 1.99–2.07 Å
Mg ×1 at 0.9642 0.4808 0.7999; neighbours 5 O at 2.06–2.14 Å
Mg ×1 at 0.0154 0.5090 0.2838; neighbours 5 O at 2.06–2.14 Å
Mg ×1 at 0.4680 0.9785 0.8003; neighbours 5 O at 2.05–2.14 Å
Mg ×1 at 0.5160 0.0085 0.2838; neighbours 5 O at 2.06–2.14 Å
O ×1 at 0.9600 0.9759 0.7572; neighbours 4 Mg at 2.12–2.14 Å, 1 Ba at 2.73 Å
O ×1 at 0.0105 0.0055 0.2400; neighbours 4 Mg at 2.13 Å, 1 Sr at 2.51 Å
O ×1 at 0.4628 0.4775 0.7901; neighbours 5 Mg at 2.02–2.06 Å
O ×1 at 0.5143 0.5079 0.2748; neighbours 5 Mg at 1.99–2.06 Å
O ×1 at 0.9829 0.4906 0.9574; neighbours 3 Mg at 2.06 Å, 2 Sr at 2.37 Å
O ×1 at 0.0343 0.5215 0.4421; neighbours 3 Mg at 2.06 Å, 2 Ba at 2.50 Å
O ×1 at 0.4833 0.9903 0.9575; neighbours 3 Mg at 2.05 Å, 2 Sr at 2.37 Å
O ×1 at 0.5358 0.0206 0.4420; neighbours 3 Mg at 2.06 Å, 2 Ba at 2.49–2.52 Å
Volume 220.9 Å³ per formula unit, formation energy -1045 kcal/mol

---

BaSrMgWO6
Space group F-43m (No. 216), 40 atoms in the conventional cell
Cell: a = 7.975 Å
Ba ×4 at 0.0000 0.0000 0.0000; neighbours 12 O at 2.82 Å
Sr ×4 at 0.0000 0.0000 0.5000; neighbours 12 O at 2.82 Å
Mg ×4 at 0.2500 0.7500 0.7500; neighbours 6 O at 2.07 Å
W ×4 at 0.2500 0.7500 0.2500; neighbours 6 O at 1.92 Å
O ×24 at 0.2500 0.0096 0.7500; neighbours 1 W at 1.92 Å, 1 Mg at 2.07 Å, 2 Ba at 2.82 Å, 2 Sr at 2.82 Å
Volume 126.8 Å³ per formula unit, formation energy -701 kcal/mol

---

Ba2SrMgWO6
Space group P1 (No. 1), 11 atoms in the conventional cell
Cell: a = 5.584 Å, b = 5.844 Å, c = 6.474 Å, α = 113.21 °, β = 111.36 °, γ = 93.43 °
Ba ×1 at 0.8490 0.7766 0.5462; neighbours 8 O at 2.51–3.59 Å
Ba ×1 at 0.2270 0.1648 0.3230; neighbours 7 O at 2.59–3.00 Å
Sr ×1 at 0.5087 0.9620 0.8667; neighbours 6 O at 2.40–2.75 Å
Mg ×1 at 0.4833 0.4932 0.9727; neighbours 5 O at 2.00–2.18 Å
W ×1 at 0.9998 0.5132 0.0336; neighbours 6 O at 2.02–2.12 Å
O ×1 at 0.7997 0.3674 0.1862; neighbours 1 W at 2.07 Å, 1 Mg at 2.18 Å, 1 Sr at 2.40 Å, 2 Ba at 2.51–2.74 Å
O ×1 at 0.1976 0.2233 0.9171; neighbours 1 Mg at 2.00 Å, 1 W at 2.12 Å, 1 Sr at 2.41 Å, 2 Ba at 2.72 Å
O ×1 at 0.1947 0.6790 0.9014; neighbours 1 Mg at 2.01 Å, 1 W at 2.02 Å, 1 Sr at 2.47 Å, 2 Ba at 2.70–3.00 Å
O ×1 at 0.7931 0.7994 0.1323; neighbours 1 Mg at 2.03 Å, 1 W at 2.11 Å, 1 Sr at 2.42 Å, 2 Ba at 2.64–2.66 Å
O ×1 at 0.6488 0.3242 0.7330; neighbours 1 W at 2.03 Å, 1 Mg at 2.05 Å, 3 Ba at 2.59–3.59 Å, 1 Sr at 2.75 Å
O ×1 at 0.2985 0.6967 0.3879; neighbours 1 W at 2.06 Å, 1 Sr at 2.59 Å, 4 Ba at 2.81–3.03 Å
Volume 175.7 Å³ per formula unit, formation energy -657 kcal/mol